K2Si4O9 polymorphs (calculated, ±7 meV/atom)

1) P-1, 232.1 Å³ per formula unit, relative energy 7 meV/atom
   K: 7 to 10 O at 2.65–3.52 Å
   Si: 4 O at 1.56–1.65 Å
   O: 1 to 2 Si at 1.56–1.65 Å, 1 to 4 K at 2.65–3.52 Å
2) P6_3/m, 178.0 Å³ per formula unit, relative energy 0 meV/atom
   K: 12 O at 2.76–3.29 Å
   Si: 4 to 6 O at 1.59–1.77 Å
   O: 2 Si at 1.59–1.77 Å, 2 to 4 K at 2.76–3.29 Å


K2SnBr6 polymorphs (±6 kJ/mol)

1) P4/mnc, 281.3 Å³ per formula unit, energy above the lowest 4.4 kJ/mol
   K: 12 Br at 3.39–4.09 Å
   Sn: 6 Br at 2.58–2.61 Å
   Br: 1 Sn at 2.61 Å, 4 K at 3.60 Å
   Br: 1 Sn at 2.58 Å, 4 K at 3.39–4.09 Å

2) Fm-3m, 283.9 Å³ per formula unit, energy above the lowest 13.0 kJ/mol
   K: 12 Br at 3.69 Å
   Sn: 6 Br at 2.58 Å
   Br: 1 Sn at 2.58 Å, 4 K at 3.69 Å

3) P2_1/c, 284.4 Å³ per formula unit, energy above the lowest 0.0 kJ/mol
   K: 9 Br at 3.29–4.06 Å
   Sn: 6 Br at 2.59 Å
   Br: 1 Sn at 2.59 Å, 3 K at 3.32–4.06 Å
   Br: 1 Sn at 2.60 Å, 3 K at 3.35–3.52 Å
   Br: 1 Sn at 2.60 Å, 3 K at 3.29–3.54 Å


K2SnF6 polymorphs

1) P-3m1, 134.1 Å³ per formula unit, relative energy 0.0 kJ/mol; a = 5.816 Å, c = 4.579 Å
   K (0.333, 0.667, 0.302): 12 F at 2.73–2.99 Å
   Sn (0.000, 0.000, 0.000): 6 F at 1.96 Å
   F (0.837, 0.163, 0.233): 1 Sn at 1.96 Å, 4 K at 2.73–2.99 Å
2) Fm-3m, 146.3 Å³ per formula unit, relative energy 44.2 kJ/mol; a = 8.365 Å
   K (0.750, 0.750, 0.750): 12 F at 2.96 Å
   Sn (0.500, 0.000, 0.000): 6 F at 1.95 Å
   F (0.233, 0.500, 0.000): 1 Sn at 1.95 Å, 4 K at 2.96 Å